Relaxed crystal structure (computed, ±0.03 eV/atom)

### CsAsO3
Space group Pbcm (No. 57), 20 atoms in the conventional cell
Cell: a = 6.026 Å, b = 11.640 Å, c = 5.267 Å
Cs ×4 at 0.0406 0.1100 0.2500; neighbours 9 O at 3.01–3.29 Å
As ×4 at 0.4811 0.6617 0.7500; neighbours 4 O at 1.63–1.76 Å
O ×4 at 0.2106 0.6514 0.7500; neighbours 1 As at 1.63 Å, 4 Cs at 3.08–3.21 Å
O ×4 at 0.3477 0.0532 0.7500; neighbours 1 As at 1.63 Å, 3 Cs at 3.01–3.29 Å
O ×4 at 0.4245 0.2500 0.0000; neighbours 2 As at 1.76 Å, 2 Cs at 3.12 Å
Volume 92.4 Å³ per formula unit, formation energy −1.776 eV/atom